## Median bond lengths in relaxed crystals (computed)

| bond | neighbours | average length, median (Å) | average length, middle 80% (Å) | crystals | example |
| --- | --- | --- | --- | --- | --- |
| C(IV)–O | 4 | 1.43 | 1.42–1.43 | 11 | Rb4CO4 |
| Si(IV)–O | 4 | 1.62 | 1.61–1.64 | 998 | SiO2 |
| Ge(IV)–O | 4 | 1.75 | 1.74–1.77 | 236 | Cs4GeO4 |
| Sn(IV)–O | 4 | 1.96 | 1.93–1.97 | 15 | Li10SnP2O12 |
| Pb(IV)–O | 4 | 2.07 | 2.05–2.07 | 9 | Cs4PbO4 |